Relaxed crystal structures (computed, from a machine-learned potential, ±0.03 eV per atom)

NaFePO4
Space group Cmcm (No. 63), 28 atoms in the conventional cell
Cell: a = 5.374 Å, b = 8.373 Å, c = 6.775 Å
Na ×4 at 0.5000 0.8145 0.2500; neighbours 10 O at 2.26–2.98 Å
Fe ×4 at 0.0000 0.0000 0.5000; neighbours 6 O at 1.99–2.26 Å
P ×4 at 0.5000 0.8374 0.7500; neighbours 4 O at 1.52–1.55 Å
O ×8 at 0.2650 0.9449 0.7500; neighbours 1 P at 1.55 Å, 2 Fe at 2.26 Å, 2 Na at 2.38–2.60 Å
O ×8 at 0.5000 0.7315 0.5670; neighbours 1 P at 1.52 Å, 1 Fe at 1.99 Å, 3 Na at 2.26–2.98 Å
Volume 76.2 Å³ per formula unit, formation energy -16.24 eV per formula unit

Na3Fe2P3O12
Space group R-3 (No. 148), 120 atoms in the conventional cell
Cell: a = 8.728 Å, c = 22.089 Å
Na ×18 at 0.9620 0.2880 0.9241; neighbours 8 O at 2.34–2.93 Å
Fe ×6 at 0.3333 0.6667 0.8161; neighbours 6 O at 1.96–2.03 Å
Fe ×6 at 0.6667 0.3333 0.6829; neighbours 6 O at 1.97–2.02 Å
P ×18 at 0.0008 0.2889 0.7503; neighbours 4 O at 1.53 Å
O ×18 at 0.5475 0.8259 0.9701; neighbours 1 P at 1.54 Å, 1 Fe at 1.97 Å, 2 Na at 2.60 Å
O ×18 at 0.9612 0.1713 0.8060; neighbours 1 P at 1.53 Å, 1 Fe at 1.96 Å, 2 Na at 2.80–2.93 Å
O ×18 at 0.1586 0.4746 0.7602; neighbours 1 P at 1.53 Å, 1 Fe at 2.03 Å, 2 Na at 2.34–2.42 Å
O ×18 at 0.8336 0.2976 0.7367; neighbours 1 P at 1.53 Å, 1 Fe at 2.02 Å, 2 Na at 2.37–2.51 Å
Volume 242.9 Å³ per formula unit, formation energy -47.31 eV per formula unit

NaFe2P2O8
Space group P-1 (No. 2), 26 atoms in the conventional cell
Cell: a = 5.120 Å, b = 7.494 Å, c = 8.926 Å, α = 89.63 °, β = 80.50 °, γ = 85.15 °
Na ×2 at 0.3387 0.2033 0.8615; neighbours 7 O at 2.34–2.98 Å
Fe ×2 at 0.3571 0.8605 0.6240; neighbours 5 O at 1.94–2.47 Å
Fe ×2 at 0.7796 0.5233 0.7800; neighbours 5 O at 1.90–2.03 Å
P ×2 at 0.1286 0.2649 0.5408; neighbours 4 O at 1.50–1.57 Å
P ×2 at 0.2151 0.7027 0.9285; neighbours 4 O at 1.53–1.55 Å
O ×2 at 0.2989 0.8772 0.8541; neighbours 1 P at 1.53 Å, 1 Fe at 2.03 Å, 1 Na at 2.47 Å
O ×2 at 0.2165 0.7080 0.1005; neighbours 1 P at 1.54 Å, 1 Fe at 2.03 Å, 2 Na at 2.50–2.83 Å
O ×2 at 0.6979 0.6931 0.6154; neighbours 1 P at 1.57 Å, 2 Fe at 2.01–2.05 Å
O ×2 at 0.1333 0.8012 0.4787; neighbours 1 P at 1.50 Å, 1 Fe at 1.94 Å
O ×2 at 0.6886 0.8729 0.3894; neighbours 1 P at 1.53 Å, 2 Fe at 2.00–2.47 Å, 1 Na at 2.34 Å
O ×2 at 0.9261 0.6755 0.9072; neighbours 1 P at 1.55 Å, 1 Fe at 1.90 Å, 1 Na at 2.41 Å
O ×2 at 0.0838 0.4320 0.6420; neighbours 1 P at 1.53 Å, 1 Fe at 1.90 Å, 1 Na at 2.98 Å
O ×2 at 0.4005 0.5440 0.8548; neighbours 1 P at 1.54 Å, 1 Fe at 1.94 Å, 1 Na at 2.60 Å
Volume 168.3 Å³ per formula unit, formation energy -29.24 eV per formula unit

NaFePO4
Space group Pnma (No. 62), 28 atoms in the conventional cell
Cell: a = 10.124 Å, b = 6.232 Å, c = 5.088 Å
Na ×4 at 0.0000 0.0000 0.5000; neighbours 6 O at 2.26–2.56 Å
Fe ×4 at 0.6601 0.7500 0.4930; neighbours 4 O at 2.01–2.06 Å
P ×4 at 0.1846 0.2500 0.0147; neighbours 4 O at 1.53–1.56 Å
O ×4 at 0.3319 0.2500 0.1024; neighbours 1 P at 1.56 Å, 1 Fe at 2.06 Å, 2 Na at 2.37 Å
O ×4 at 0.1696 0.2500 0.7140; neighbours 1 P at 1.54 Å, 1 Fe at 2.02 Å, 2 Na at 2.56 Å
O ×8 at 0.1171 0.0492 0.1262; neighbours 1 P at 1.53 Å, 1 Fe at 2.01 Å, 1 Na at 2.26 Å
Volume 80.3 Å³ per formula unit, formation energy -15.94 eV per formula unit

* * *

Relaxed crystal structures (±3 kJ/mol per atom)

### Na4Fe3P4O15
Space group Pna2_1 (No. 33), 104 atoms in the conventional cell
Cell: a = 17.951 Å, b = 10.585 Å, c = 6.514 Å
Na ×4 at 0.5058 0.4787 0.3451; neighbours 6 O at 2.30–2.45 Å
Na ×4 at 0.7045 0.2455 0.3753; neighbours 7 O at 2.40–2.60 Å
Na ×4 at 0.6040 0.7655 0.9572; neighbours 6 O at 2.30–2.94 Å
Na ×4 at 0.5370 0.0422 0.1993; neighbours 7 O at 2.35–2.98 Å
Fe ×4 at 0.6636 0.0019 0.6376; neighbours 6 O at 2.06–2.34 Å
Fe ×4 at 0.8601 0.9932 0.1181; neighbours 6 O at 2.06–2.22 Å
Fe ×4 at 0.7584 0.2426 0.8520; neighbours 6 O at 2.04–2.53 Å
P ×4 at 0.7047 0.0020 0.1264; neighbours 4 O at 1.52–1.56 Å
P ×4 at 0.8212 0.9860 0.6118; neighbours 4 O at 1.53–1.55 Å
P ×4 at 0.4335 0.2413 0.9814; neighbours 4 O at 1.50–1.62 Å
P ×4 at 0.5515 0.2264 0.6720; neighbours 4 O at 1.51–1.64 Å
O ×4 at 0.7609 0.1114 0.0885; neighbours 1 P at 1.56 Å, 2 Fe at 2.07–2.18 Å, 1 Na at 2.56 Å
O ×4 at 0.6507 0.9796 0.9512; neighbours 1 P at 1.52 Å, 1 Fe at 2.07 Å, 2 Na at 2.42–2.69 Å
O ×4 at 0.6602 0.0332 0.3196; neighbours 1 P at 1.53 Å, 1 Fe at 2.10 Å, 2 Na at 2.35–2.41 Å
O ×4 at 0.7570 0.8854 0.1452; neighbours 1 P at 1.56 Å, 2 Fe at 2.04–2.18 Å, 1 Na at 2.40 Å
O ×4 at 0.7684 0.1012 0.6369; neighbours 1 P at 1.55 Å, 2 Fe at 2.06–2.16 Å, 1 Na at 2.56 Å
O ×4 at 0.8732 0.0125 0.4309; neighbours 1 P at 1.53 Å, 1 Fe at 2.06 Å, 2 Na at 2.45–2.71 Å
O ×4 at 0.7671 0.8735 0.5760; neighbours 1 P at 1.55 Å, 2 Fe at 2.06–2.34 Å, 1 Na at 2.43 Å
O ×4 at 0.8653 0.9569 0.8069; neighbours 1 P at 1.53 Å, 1 Fe at 2.07 Å, 2 Na at 2.34–2.60 Å
O ×4 at 0.5141 0.1967 0.8963; neighbours 2 P at 1.62–1.64 Å, 2 Na at 2.60–2.98 Å
O ×4 at 0.4462 0.3676 0.0863; neighbours 1 P at 1.52 Å, 1 Fe at 2.15 Å, 3 Na at 2.32–2.94 Å
O ×4 at 0.3789 0.2466 0.8066; neighbours 1 P at 1.50 Å, 1 Fe at 2.19 Å, 1 Na at 2.30 Å
O ×4 at 0.4154 0.1389 0.1369; neighbours 1 P at 1.52 Å, 1 Fe at 2.06 Å, 2 Na at 2.34–2.45 Å
O ×4 at 0.5412 0.3666 0.6324; neighbours 1 P at 1.52 Å, 1 Fe at 2.22 Å, 2 Na at 2.30 Å
O ×4 at 0.6329 0.1915 0.6951; neighbours 1 P at 1.52 Å, 2 Fe at 2.11–2.53 Å, 1 Na at 2.51 Å
O ×4 at 0.5104 0.1423 0.5239; neighbours 1 P at 1.51 Å, 3 Na at 2.31–2.42 Å
Volume 309.4 Å³ per formula unit, formation energy -5941 kJ/mol

### NaFeP2O7
Space group P2_1 (No. 4), 22 atoms in the conventional cell
Cell: a = 4.809 Å, b = 7.991 Å, c = 7.089 Å, β = 107.44 °
Na ×2 at 0.2140 0.0718 0.7422; neighbours 6 O at 2.29–2.60 Å
Fe ×2 at 0.7770 0.0015 0.2642; neighbours 6 O at 1.97–2.03 Å
P ×2 at 0.3890 0.8053 0.4914; neighbours 4 O at 1.51–1.62 Å
P ×2 at 0.2199 0.2381 0.1151; neighbours 4 O at 1.51–1.60 Å
O ×2 at 0.0516 0.7014 0.8277; neighbours 1 P at 1.51 Å, 1 Fe at 1.99 Å
O ×2 at 0.1552 0.3426 0.9300; neighbours 1 P at 1.51 Å, 1 Fe at 1.97 Å, 1 Na at 2.60 Å
O ×2 at 0.1648 0.9431 0.4452; neighbours 1 P at 1.51 Å, 1 Fe at 1.98 Å, 1 Na at 2.29 Å
O ×2 at 0.2618 0.6333 0.5000; neighbours 1 P at 1.51 Å, 1 Fe at 2.03 Å, 1 Na at 2.46 Å
O ×2 at 0.4092 0.3068 0.6358; neighbours 1 P at 1.51 Å, 1 Fe at 2.03 Å, 1 Na at 2.32 Å
O ×2 at 0.6094 0.5820 0.9037; neighbours 1 P at 1.52 Å, 1 Fe at 1.99 Å, 1 Na at 2.40 Å
O ×2 at 0.5742 0.8541 0.7153; neighbours 2 P at 1.60 Å, 1 Na at 2.50 Å
Volume 130.0 Å³ per formula unit, formation energy -2548 kJ/mol

### NaFe3P3O12
Space group C2/c (No. 15), 76 atoms in the conventional cell
Cell: a = 11.714 Å, b = 12.187 Å, c = 6.406 Å, β = 114.30 °
Na ×4 at 0.0000 0.0146 0.2500; neighbours 8 O at 2.32–2.84 Å
Fe ×8 at 0.7200 0.3422 0.1381; neighbours 6 O at 1.89–2.11 Å
Fe ×4 at 0.0000 0.2841 0.7500; neighbours 6 O at 2.00–2.21 Å
P ×8 at 0.7338 0.6087 0.1238; neighbours 4 O at 1.49–1.56 Å
P ×4 at 0.0000 0.7021 0.7500; neighbours 4 O at 1.52–1.57 Å
O ×8 at 0.1058 0.6308 0.7489; neighbours 1 P at 1.52 Å, 1 Fe at 1.89 Å
O ×8 at 0.1317 0.5990 0.3342; neighbours 1 P at 1.49 Å, 1 Fe at 2.00 Å
O ×8 at 0.8428 0.8335 0.1106; neighbours 1 P at 1.56 Å, 2 Fe at 2.03–2.21 Å, 1 Na at 2.78 Å
O ×8 at 0.3339 0.5021 0.8915; neighbours 1 P at 1.55 Å, 1 Fe at 1.98 Å, 2 Na at 2.32–2.47 Å
O ×8 at 0.0440 0.2226 0.4671; neighbours 1 P at 1.57 Å, 2 Fe at 2.05–2.21 Å, 1 Na at 2.84 Å
O ×8 at 0.2810 0.3226 0.6848; neighbours 1 P at 1.55 Å, 2 Fe at 2.08–2.11 Å
Volume 208.4 Å³ per formula unit, formation energy -4116 kJ/mol

### Na2FeSnP3O12
Space group C2 (No. 5), 76 atoms in the conventional cell
Cell: a = 14.995 Å, b = 8.665 Å, c = 8.847 Å, β = 124.86 °
Na ×4 at 0.7330 0.7448 0.2405; neighbours 6 O at 2.33–2.57 Å
Na ×4 at 0.1815 0.5709 0.9920; neighbours 8 O at 2.37–2.74 Å
Fe ×4 at 0.5992 0.7492 0.7990; neighbours 6 O at 1.89–2.10 Å
Sn ×4 at 0.1095 0.7538 0.3205; neighbours 6 O at 2.00–2.03 Å
P ×4 at 0.1488 0.1021 0.5135; neighbours 4 O at 1.51–1.54 Å
P ×2 at 0.0000 0.5438 0.5000; neighbours 4 O at 1.52–1.54 Å
P ×2 at 0.0000 0.4591 0.0000; neighbours 4 O at 1.52–1.54 Å
P ×4 at 0.6471 0.4023 0.0051; neighbours 4 O at 1.52–1.54 Å
O ×4 at 0.8439 0.8756 0.8159; neighbours 1 P at 1.53 Å, 1 Sn at 2.01 Å
O ×4 at 0.9214 0.5622 0.8333; neighbours 1 P at 1.54 Å, 1 Sn at 2.03 Å, 1 Na at 2.74 Å
O ×4 at 0.1578 0.9258 0.5058; neighbours 1 P at 1.54 Å, 1 Sn at 2.02 Å, 1 Na at 2.45 Å
O ×4 at 0.0462 0.8202 0.8446; neighbours 1 P at 1.53 Å, 1 Sn at 2.00 Å, 1 Na at 2.73 Å
O ×4 at 0.0400 0.1593 0.3528; neighbours 1 P at 1.51 Å, 1 Fe at 1.89 Å
O ×4 at 0.2364 0.1785 0.4989; neighbours 1 P at 1.54 Å, 1 Sn at 2.03 Å, 1 Na at 2.33 Å
O ×4 at 0.9189 0.6455 0.5087; neighbours 1 P at 1.54 Å, 1 Sn at 2.02 Å, 1 Na at 2.57 Å
O ×4 at 0.9259 0.3615 0.0266; neighbours 1 P at 1.52 Å, 1 Fe at 2.03 Å, 2 Na at 2.37–2.42 Å
O ×4 at 0.3306 0.6383 0.3008; neighbours 1 P at 1.52 Å, 1 Fe at 1.97 Å, 1 Na at 2.41 Å
O ×4 at 0.9316 0.4486 0.3249; neighbours 1 P at 1.52 Å, 1 Fe at 1.96 Å, 1 Na at 2.53 Å
O ×4 at 0.6501 0.5760 0.9847; neighbours 1 P at 1.52 Å, 1 Fe at 2.02 Å, 2 Na at 2.36–2.41 Å
O ×4 at 0.7419 0.3293 0.0097; neighbours 1 P at 1.54 Å, 1 Fe at 2.10 Å, 3 Na at 2.39–2.55 Å
Volume 235.8 Å³ per formula unit, formation energy -4371 kJ/mol

### Na2FeTiP3O12
Space group C2 (No. 5), 76 atoms in the conventional cell
Cell: a = 14.902 Å, b = 8.628 Å, c = 8.724 Å, β = 124.87 °
Na ×4 at 0.2381 0.7546 0.2499; neighbours 6 O at 2.33–2.53 Å
Na ×4 at 0.8175 0.4321 0.0100; neighbours 8 O at 2.32–2.92 Å
Ti ×4 at 0.3920 0.7480 0.6789; neighbours 6 O at 1.91–1.94 Å
Fe ×4 at 0.4004 0.2531 0.1957; neighbours 6 O at 1.88–2.13 Å
P ×4 at 0.3504 0.3993 0.4879; neighbours 4 O at 1.51–1.54 Å
P ×2 at 0.0000 0.4578 0.5000; neighbours 4 O at 1.52 Å
P ×2 at 0.0000 0.5391 0.0000; neighbours 4 O at 1.52–1.54 Å
P ×4 at 0.8564 0.1011 0.9982; neighbours 4 O at 1.52–1.54 Å
O ×4 at 0.1508 0.1451 0.1785; neighbours 1 P at 1.53 Å, 1 Ti at 1.91 Å
O ×4 at 0.0678 0.4341 0.1719; neighbours 1 P at 1.54 Å, 1 Ti at 1.93 Å, 1 Na at 2.92 Å
O ×4 at 0.3454 0.5756 0.5075; neighbours 1 P at 1.54 Å, 1 Ti at 1.94 Å, 1 Na at 2.43 Å
O ×4 at 0.9629 0.1677 0.1678; neighbours 1 P at 1.53 Å, 1 Ti at 1.91 Å, 1 Na at 2.89 Å
O ×4 at 0.4562 0.3324 0.6524; neighbours 1 P at 1.51 Å, 1 Fe at 1.88 Å
O ×4 at 0.2565 0.3256 0.4875; neighbours 1 P at 1.54 Å, 1 Ti at 1.94 Å, 1 Na at 2.33 Å
O ×4 at 0.0774 0.3531 0.4831; neighbours 1 P at 1.54 Å, 1 Ti at 1.94 Å, 1 Na at 2.53 Å
O ×4 at 0.5812 0.1364 0.9890; neighbours 1 P at 1.52 Å, 1 Fe at 2.05 Å, 2 Na at 2.32–2.37 Å
O ×4 at 0.1645 0.8706 0.6978; neighbours 1 P at 1.52 Å, 1 Fe at 1.96 Å, 1 Na at 2.41 Å
O ×4 at 0.5722 0.0539 0.6766; neighbours 1 P at 1.52 Å, 1 Fe at 1.96 Å, 1 Na at 2.48 Å
O ×4 at 0.3480 0.4258 0.0036; neighbours 1 P at 1.52 Å, 1 Fe at 2.04 Å, 2 Na at 2.34–2.40 Å
O ×4 at 0.7634 0.1764 0.9993; neighbours 1 P at 1.54 Å, 1 Fe at 2.13 Å, 3 Na at 2.33–2.51 Å
Volume 230.1 Å³ per formula unit, formation energy -4749 kJ/mol

### Na2FeTi3P6O24
Space group P1 (No. 1), 36 atoms in the conventional cell
Cell: a = 8.356 Å, b = 8.390 Å, c = 8.655 Å, α = 61.31 °, β = 89.74 °, γ = 60.49 °
Na ×1 at 0.0018 0.9940 0.9995; neighbours 6 O at 2.38–2.47 Å
Na ×1 at 0.5006 0.9996 0.4964; neighbours 6 O at 2.36–2.56 Å
Ti ×1 at 0.1425 0.7148 0.4313; neighbours 6 O at 1.87–1.98 Å
Ti ×1 at 0.6479 0.7116 0.9364; neighbours 6 O at 1.87–1.99 Å
Ti ×1 at 0.8557 0.2884 0.5654; neighbours 6 O at 1.86–1.97 Å
Fe ×1 at 0.3516 0.2948 0.0604; neighbours 6 O at 1.85–2.07 Å
P ×1 at 0.4612 0.4988 0.2471; neighbours 4 O at 1.52–1.54 Å
P ×1 at 0.2498 0.2127 0.7563; neighbours 4 O at 1.52–1.55 Å
P ×1 at 0.9629 0.7912 0.7497; neighbours 4 O at 1.51–1.54 Å
P ×1 at 0.0403 0.2144 0.2438; neighbours 4 O at 1.52–1.55 Å
P ×1 at 0.7482 0.7891 0.2518; neighbours 4 O at 1.50–1.54 Å
P ×1 at 0.5346 0.4985 0.7507; neighbours 4 O at 1.52–1.55 Å
O ×1 at 0.6237 0.3703 0.4235; neighbours 1 P at 1.53 Å, 1 Ti at 1.91 Å
O ×1 at 0.2665 0.6369 0.2632; neighbours 1 P at 1.52 Å, 1 Ti at 1.96 Å, 1 Na at 2.46 Å
O ×1 at 0.9065 0.0014 0.7359; neighbours 1 P at 1.53 Å, 1 Ti at 1.93 Å, 1 Na at 2.38 Å
O ×1 at 0.1998 0.4278 0.5858; neighbours 1 P at 1.52 Å, 1 Ti at 1.90 Å
O ×1 at 0.7354 0.7789 0.0798; neighbours 1 P at 1.54 Å, 1 Ti at 1.87 Å
O ×1 at 0.4701 0.3229 0.2256; neighbours 1 P at 1.54 Å, 1 Fe at 1.91 Å, 1 Na at 2.48 Å
O ×1 at 0.4392 0.0276 0.7709; neighbours 1 P at 1.52 Å, 1 Ti at 1.99 Å, 1 Na at 2.52 Å
O ×1 at 0.1404 0.6045 0.9146; neighbours 1 P at 1.51 Å, 1 Fe at 1.95 Å
O ×1 at 0.9984 0.8109 0.5694; neighbours 1 P at 1.53 Å, 1 Ti at 1.87 Å
O ×1 at 0.0911 0.1759 0.7407; neighbours 1 P at 1.52 Å, 1 Ti at 1.97 Å, 1 Na at 2.39 Å
O ×1 at 0.5100 0.3315 0.9166; neighbours 1 P at 1.55 Å, 1 Fe at 1.85 Å
O ×1 at 0.7899 0.7706 0.7630; neighbours 1 P at 1.54 Å, 1 Ti at 1.94 Å, 1 Na at 2.47 Å
O ×1 at 0.2119 0.2396 0.2317; neighbours 1 P at 1.55 Å, 1 Fe at 1.91 Å, 1 Na at 2.44 Å
O ×1 at 0.4897 0.6551 0.0827; neighbours 1 P at 1.52 Å, 1 Ti at 1.90 Å
O ×1 at 0.9094 0.8242 0.2629; neighbours 1 P at 1.53 Å, 1 Ti at 1.93 Å, 1 Na at 2.40 Å
O ×1 at 0.0045 0.1966 0.4231; neighbours 1 P at 1.53 Å, 1 Ti at 1.90 Å
O ×1 at 0.8611 0.4095 0.0785; neighbours 1 P at 1.52 Å, 1 Ti at 1.92 Å
O ×1 at 0.5610 0.9651 0.2437; neighbours 1 P at 1.50 Å, 1 Fe at 2.07 Å, 1 Na at 2.36 Å
O ×1 at 0.5328 0.6659 0.7769; neighbours 1 P at 1.52 Å, 1 Ti at 1.97 Å, 1 Na at 2.56 Å
O ×1 at 0.2561 0.2192 0.9320; neighbours 1 P at 1.55 Å, 1 Fe at 1.86 Å
O ×1 at 0.8062 0.5685 0.4238; neighbours 1 P at 1.53 Å, 1 Ti at 1.86 Å
O ×1 at 0.0930 0.0073 0.2544; neighbours 1 P at 1.52 Å, 1 Ti at 1.98 Å, 1 Na at 2.41 Å
O ×1 at 0.7301 0.3543 0.7394; neighbours 1 P at 1.52 Å, 1 Ti at 1.97 Å, 1 Na at 2.47 Å
O ×1 at 0.3758 0.6275 0.5726; neighbours 1 P at 1.52 Å, 1 Ti at 1.89 Å
Volume 441.4 Å³ per formula unit, formation energy -9128 kJ/mol